# Relaxed crystal structures (computed, from a machine-learned potential, ±1.2 kcal/mol per atom)

Er4OsBr4
Space group C2/c (No. 15), 36 atoms in the conventional cell
Cell: a = 12.346 Å, b = 12.206 Å, c = 6.479 Å, β = 91.01 °
Er ×8 at 0.9230 0.1772 0.0097
Er ×8 at 0.6756 0.4233 0.5110
Os ×4 at 0.0000 0.9941 0.2500
Br ×8 at 0.8814 0.3056 0.4048
Br ×8 at 0.1924 0.6124 0.0972
Volume 244.1 Å³ per formula unit, formation energy -297 kcal/mol

Ca3Mn2Ga2O10
Space group Pc (No. 7), 34 atoms in the conventional cell
Cell: a = 5.549 Å, b = 5.280 Å, c = 14.790 Å, β = 110.26 °
Ca ×2 at 0.9298 0.2416 0.3892
Ca ×2 at 0.0720 0.7275 0.1133
Ca ×2 at 0.6247 0.2326 0.0958
Mn ×2 at 0.4903 0.2612 0.4941
Mn ×2 at 0.9987 0.7577 0.4927
Ga ×2 at 0.6575 0.6905 0.2539
Ga ×2 at 0.3288 0.8180 0.7523
O ×2 at 0.6910 0.7636 0.1363
O ×2 at 0.0683 0.2644 0.1394
O ×2 at 0.3650 0.8401 0.2526
O ×2 at 0.7569 0.0151 0.4882
O ×2 at 0.6256 0.6624 0.7475
O ×2 at 0.2718 0.5024 0.5199
O ×2 at 0.7565 0.4997 0.4860
O ×2 at 0.2620 0.0176 0.5186
O ×2 at 0.9325 0.7731 0.3624
O ×2 at 0.3042 0.2790 0.3664
Volume 203.3 Å³ per formula unit, formation energy -961 kcal/mol

CeCd3As3
Space group Ama2 (No. 40), 28 atoms in the conventional cell
Cell: a = 21.252 Å, b = 7.612 Å, c = 4.388 Å
Ce ×4 at 0.0000 0.5000 0.5063
Cd ×8 at 0.3733 0.6678 0.0101
Cd ×4 at 0.7500 0.6890 0.9294
As ×8 at 0.9218 0.6663 0.0071
As ×4 at 0.7500 0.8573 0.4251
Volume 177.5 Å³ per formula unit, formation energy -98 kcal/mol

LiFePO4
Space group P31c (No. 159), 42 atoms in the conventional cell
Cell: a = 7.366 Å, c = 9.420 Å
Li ×6 at 0.2028 0.9496 0.2609
Fe ×6 at 0.9500 0.5332 0.9810
P ×2 at 0.3333 0.6667 0.1839
P ×2 at 0.0000 0.0000 0.5105
P ×2 at 0.3333 0.6667 0.7763
O ×6 at 0.5520 0.8289 0.1324
O ×2 at 0.6667 0.3333 0.1096
O ×6 at 0.8956 0.7737 0.9531
O ×6 at 0.8811 0.3758 0.3272
O ×2 at 0.3333 0.6667 0.3502
O ×2 at 0.0000 0.0000 0.6726
Volume 73.8 Å³ per formula unit, formation energy -378 kcal/mol

* * *

# Relaxed crystal structures (±0.05 eV per atom)

### MgMn6O7F5
Space group P1 (No. 1), 19 atoms in the conventional cell
Cell: a = 5.365 Å, b = 5.634 Å, c = 7.355 Å, α = 83.64 °, β = 88.41 °, γ = 83.14 °
Mg ×1 at 0.0038 0.0060 0.4977; neighbours 3 F at 1.92–2.11 Å, 3 O at 1.98–2.10 Å
Mn ×1 at 0.5064 0.4839 0.0076; neighbours 4 O at 1.82–2.06 Å, 2 F at 2.23–2.27 Å, 1 Mn at 2.76 Å
Mn ×1 at 0.4992 0.1359 0.3346; neighbours 4 O at 1.87–2.20 Å, 2 F at 2.01–2.20 Å, 1 Mn at 2.76 Å
Mn ×1 at 0.5119 0.8375 0.6592; neighbours 3 O at 1.83–1.93 Å, 3 F at 1.98–2.30 Å, 1 Mn at 2.76 Å
Mn ×1 at 0.9145 0.5830 0.2879; neighbours 2 F at 2.00–2.30 Å, 3 O at 2.01–2.18 Å
Mn ×1 at 0.0547 0.5277 0.8303; neighbours 3 O at 1.84–1.90 Å, 2 F at 2.00–2.42 Å, 1 Mn at 2.76 Å
Mn ×1 at 0.9946 0.0013 0.0144; neighbours 3 O at 1.82–2.04 Å, 3 F at 1.98–2.30 Å
O ×1 at 0.8600 0.9542 0.2441; neighbours 3 Mn at 1.82–2.20 Å, 1 Mg at 2.10 Å
O ×1 at 0.8280 0.3194 0.9409; neighbours 3 Mn at 1.90–1.94 Å
O ×1 at 0.5953 0.4428 0.2473; neighbours 3 Mn at 1.82–2.01 Å
O ×1 at 0.6506 0.1093 0.5624; neighbours 2 Mn at 1.85–1.87 Å, 1 Mg at 1.98 Å
O ×1 at 0.3536 0.8627 0.4400; neighbours 2 Mn at 1.83–1.89 Å, 1 Mg at 2.01 Å
O ×1 at 0.3848 0.5430 0.7604; neighbours 3 Mn at 1.84–1.93 Å
O ×1 at 0.1490 0.6497 0.0459; neighbours 4 Mn at 1.90–2.18 Å
F ×1 at 0.9050 0.6608 0.5890; neighbours 3 Mn at 2.00–2.30 Å, 1 Mg at 2.11 Å
F ×1 at 0.6939 0.8103 0.8927; neighbours 4 Mn at 1.98–2.42 Å
F ×1 at 0.3334 0.1464 0.0912; neighbours 3 Mn at 2.01–2.23 Å
F ×1 at 0.1293 0.3053 0.4178; neighbours 1 Mg at 1.92 Å, 2 Mn at 2.00–2.20 Å
F ×1 at 0.1320 0.0138 0.7617; neighbours 2 Mn at 1.98–2.30 Å, 1 Mg at 2.09 Å
Volume 219.4 Å³ per formula unit, formation energy -44.91 eV per formula unit

### KBePt
Space group P-6m2 (No. 187), 3 atoms in the conventional cell
Cell: a = 3.767 Å, c = 5.253 Å
K ×1 at 0.6667 0.3333 0.0000; neighbours 6 Pt at 3.41 Å, 6 Be at 3.41 Å, 6 K at 3.77 Å
Be ×1 at 0.0000 0.0000 0.5000; neighbours 3 Pt at 2.18 Å, 6 K at 3.41 Å
Pt ×1 at 0.3333 0.6667 0.5000; neighbours 3 Be at 2.18 Å, 6 K at 3.41 Å
Volume 64.6 Å³ per formula unit, formation energy -0.09 eV per formula unit

### Rb2KTbCl6
Space group Fm-3m (No. 225), 40 atoms in the conventional cell
Cell: a = 11.047 Å
K ×4 at 0.0000 0.5000 0.0000; neighbours 6 Cl at 2.90 Å
Rb ×8 at 0.7500 0.2500 0.2500; neighbours 12 Cl at 3.91 Å
Tb ×4 at 0.5000 0.5000 0.0000; neighbours 6 Cl at 2.62 Å
Cl ×24 at 0.7371 0.5000 0.0000; neighbours 1 Tb at 2.62 Å, 1 K at 2.90 Å, 4 Rb at 3.91 Å
Volume 337.1 Å³ per formula unit, formation energy -24.05 eV per formula unit

### AgNbO3
Space group Pmc2_1 (No. 26), 10 atoms in the conventional cell
Cell: a = 3.902 Å, b = 5.578 Å, c = 5.579 Å
Nb ×2 at 0.5000 0.2585 0.4740; neighbours 6 O at 1.86–2.18 Å
Ag ×2 at 0.0000 0.7696 0.4837; neighbours 6 O at 2.51–2.66 Å
O ×2 at 0.0000 0.2452 0.5229; neighbours 2 Nb at 1.97 Å, 2 Ag at 2.57–2.66 Å
O ×2 at 0.5000 0.0525 0.2113; neighbours 2 Nb at 1.86–2.18 Å, 2 Ag at 2.53 Å
O ×2 at 0.5000 0.4519 0.8081; neighbours 2 Nb at 1.86–2.15 Å, 2 Ag at 2.51 Å
Volume 60.7 Å³ per formula unit, formation energy -10.36 eV per formula unit